Relaxed crystal structures (calculated, ±1.2 kcal/mol per atom)

### Be3Sn2Si3O12
Space group P2_1/c (No. 14), 80 atoms in the conventional cell
Cell: a = 8.129 Å, b = 8.140 Å, c = 16.026 Å, β = 119.99 °
Be ×4 at 0.3258 0.8709 0.7451; neighbours 4 O at 1.53–1.75 Å
Be ×4 at 0.6685 0.6451 0.0962; neighbours 4 O at 1.54–1.70 Å
Be ×4 at 0.9873 0.0834 0.1228; neighbours 3 O at 1.49–1.60 Å
Si ×4 at 0.3163 0.2418 0.7426; neighbours 4 O at 1.58–1.65 Å
Si ×4 at 0.9882 0.7765 0.5852; neighbours 4 O at 1.57–1.68 Å
Si ×4 at 0.6603 0.2200 0.6001; neighbours 4 O at 1.57–1.66 Å
Sn ×4 at 0.6883 0.4855 0.4203; neighbours 4 O at 2.18–2.90 Å
Sn ×4 at 0.3347 0.5396 0.0818; neighbours 6 O at 1.98–2.12 Å
O ×4 at 0.2199 0.1216 0.4652; neighbours 1 Be at 1.65 Å, 1 Si at 1.68 Å, 1 Sn at 2.08 Å
O ×4 at 0.3122 0.0638 0.6938; neighbours 1 Si at 1.64 Å, 1 Be at 1.75 Å, 1 Sn at 2.07 Å
O ×4 at 0.9217 0.5819 0.5602; neighbours 1 Be at 1.60 Å, 1 Si at 1.66 Å, 1 Sn at 2.23 Å
O ×4 at 0.6184 0.0369 0.6310; neighbours 1 Si at 1.66 Å, 1 Be at 1.70 Å, 1 Sn at 2.12 Å
O ×4 at 0.5510 0.1561 0.1372; neighbours 1 Si at 1.64 Å, 1 Be at 1.65 Å, 1 Sn at 2.18 Å
O ×4 at 0.4465 0.6936 0.0183; neighbours 1 Be at 1.65 Å, 1 Si at 1.66 Å, 1 Sn at 2.09 Å
O ×4 at 0.8019 0.6269 0.3450; neighbours 1 Be at 1.56 Å, 1 Si at 1.64 Å, 1 Sn at 2.18 Å
O ×4 at 0.7505 0.7312 0.6806; neighbours 1 Be at 1.54 Å, 1 Si at 1.58 Å
O ×4 at 0.1260 0.7973 0.6967; neighbours 1 Be at 1.53 Å, 1 Si at 1.57 Å
O ×4 at 0.8621 0.2886 0.6281; neighbours 1 Be at 1.49 Å, 1 Si at 1.57 Å
O ×4 at 0.4599 0.8028 0.7014; neighbours 1 Si at 1.65 Å, 1 Be at 1.66 Å, 2 Sn at 2.10–2.90 Å
O ×4 at 0.0933 0.8363 0.5269; neighbours 1 Si at 1.62 Å, 1 Sn at 1.98 Å
Volume 229.6 Å³ per formula unit, formation energy -1224 kcal/mol

### MnI2O4
Space group Pnnm (No. 58), 14 atoms in the conventional cell
Cell: a = 5.493 Å, b = 6.725 Å, c = 6.502 Å
Mn ×2 at 0.0000 0.0000 0.5000; neighbours 4 O at 1.84 Å
I ×4 at 0.2888 0.3732 0.5000; neighbours 2 O at 1.99 Å, 1 I at 2.88 Å
O ×8 at 0.8166 0.1302 0.6950; neighbours 1 Mn at 1.84 Å, 1 I at 1.99 Å
Volume 120.1 Å³ per formula unit, formation energy -74 kcal/mol

### BaSrCaWO6
Space group P-4n2 (No. 118), 20 atoms in the conventional cell
Cell: a = 5.825 Å, c = 8.621 Å
Ba ×2 at 0.0000 0.5000 0.7500; neighbours 12 O at 2.77–3.33 Å
Sr ×2 at 0.0000 0.0000 0.5000; neighbours 6 O at 2.36–2.42 Å
Ca ×2 at 0.5000 0.0000 0.7500; neighbours 8 O at 2.44–2.92 Å
W ×2 at 0.0000 0.0000 0.0000; neighbours 6 O at 1.91–1.95 Å
O ×4 at 0.0000 0.0000 0.7742; neighbours 1 W at 1.95 Å, 1 Sr at 2.36 Å, 2 Ca at 2.92 Å, 2 Ba at 2.92 Å
O ×8 at 0.3588 0.2061 0.5234; neighbours 1 W at 1.91 Å, 1 Sr at 2.42 Å, 1 Ca at 2.44 Å, 2 Ba at 2.77–3.33 Å
Volume 146.3 Å³ per formula unit, formation energy -677 kcal/mol

### Fe4OF7
Space group P2_1 (No. 4), 24 atoms in the conventional cell
Cell: a = 6.398 Å, b = 4.681 Å, c = 9.889 Å, β = 108.70 °
Fe ×2 at 0.5667 0.9822 0.8725; neighbours 5 F at 2.01–2.18 Å, 1 O at 2.02 Å
Fe ×2 at 0.8107 0.0010 0.3782; neighbours 6 F at 1.97–2.09 Å
Fe ×2 at 0.3111 0.0193 0.3664; neighbours 1 O at 1.93 Å, 5 F at 2.04–2.15 Å
Fe ×2 at 0.0366 0.9847 0.8635; neighbours 1 O at 1.80 Å, 5 F at 1.95–2.12 Å
O ×2 at 0.2237 0.3091 0.2205; neighbours 3 Fe at 1.80–2.02 Å
F ×2 at 0.4837 0.3041 0.7306; neighbours 3 Fe at 2.01–2.11 Å
F ×2 at 0.9954 0.2981 0.7274; neighbours 3 Fe at 1.95–2.15 Å
F ×2 at 0.7509 0.2968 0.2203; neighbours 3 Fe at 2.01–2.13 Å
F ×2 at 0.3443 0.1836 0.9689; neighbours 3 Fe at 2.04–2.17 Å
F ×2 at 0.1109 0.1945 0.4774; neighbours 3 Fe at 1.97–2.10 Å
F ×2 at 0.8730 0.2160 0.9722; neighbours 3 Fe at 1.99–2.18 Å
F ×2 at 0.6167 0.2107 0.4799; neighbours 3 Fe at 2.04–2.12 Å
Volume 140.3 Å³ per formula unit, formation energy -647 kcal/mol

### AgH2ClO5
Space group Pbca (No. 61), 72 atoms in the conventional cell
Cell: a = 7.620 Å, b = 13.289 Å, c = 8.165 Å
Ag ×8 at 0.3856 0.8365 0.7382; neighbours 6 O at 2.38–2.74 Å
H ×8 at 0.1556 0.9656 0.9120; neighbours 1 O at 0.97 Å
H ×8 at 0.1496 0.8661 0.0100; neighbours 1 O at 0.97 Å
Cl ×8 at 0.1121 0.6258 0.8694; neighbours 4 O at 1.43–1.45 Å
O ×8 at 0.1427 0.8933 0.8997; neighbours 2 H at 0.97 Å, 2 Ag at 2.38 Å
O ×8 at 0.0013 0.6889 0.9691; neighbours 1 Cl at 1.44 Å, 2 Ag at 2.57–2.74 Å
O ×8 at 0.1665 0.6838 0.7275; neighbours 1 Cl at 1.45 Å, 1 Ag at 2.63 Å
O ×8 at 0.2659 0.5976 0.9626; neighbours 1 Cl at 1.45 Å, 1 Ag at 2.58 Å
O ×8 at 0.0204 0.5377 0.8171; neighbours 1 Cl at 1.43 Å
Volume 103.4 Å³ per formula unit, formation energy -90 kcal/mol

### Al2H15SClO13
Space group C2/c (No. 15), 128 atoms in the conventional cell
Cell: a = 11.863 Å, b = 16.027 Å, c = 7.396 Å, β = 125.74 °
Al ×8 at 0.8191 0.6713 0.6014; neighbours 6 O at 1.85–1.94 Å
H ×8 at 0.7053 0.5279 0.5102; neighbours 1 O at 0.98 Å
H ×8 at 0.8852 0.7497 0.9551; neighbours 1 O at 0.98 Å
H ×4 at 0.0000 0.5710 0.7500; neighbours 1 O at 0.97 Å
H ×8 at 0.8903 0.6534 0.9941; neighbours 1 O at 0.98 Å
H ×8 at 0.6917 0.6292 0.1874; neighbours 1 O at 0.98 Å
H ×8 at 0.8511 0.6039 0.3117; neighbours 1 O at 0.97 Å
H ×8 at 0.9274 0.7983 0.5502; neighbours 1 O at 0.96 Å
H ×8 at 0.7037 0.5656 0.7053; neighbours 1 O at 0.99 Å
S ×4 at 0.0000 0.8970 0.2500; neighbours 4 O at 1.47 Å
Cl ×4 at 0.5000 0.9309 0.7500
O ×8 at 0.8568 0.7796 0.5667; neighbours 1 H at 0.96 Å, 2 Al at 1.85–1.87 Å
O ×8 at 0.7507 0.5689 0.6311; neighbours 2 H at 0.98 Å, 1 Al at 1.90 Å
O ×8 at 0.8437 0.6967 0.8792; neighbours 2 H at 0.98 Å, 1 Al at 1.94 Å
O ×4 at 0.0000 0.6316 0.7500; neighbours 1 H at 0.97 Å, 2 Al at 1.86 Å
O ×8 at 0.0351 0.8443 0.4406; neighbours 1 S at 1.48 Å
O ×8 at 0.7818 0.6242 0.3321; neighbours 2 H at 0.97 Å, 1 Al at 1.92 Å
O ×8 at 0.1204 0.9493 0.3169; neighbours 1 S at 1.47 Å
Volume 285.4 Å³ per formula unit, formation energy -1155 kcal/mol

### EuDy2O4
Space group Pnma (No. 62), 28 atoms in the conventional cell
Cell: a = 9.981 Å, b = 3.409 Å, c = 11.880 Å
Eu ×4 at 0.2490 0.2500 0.6487; neighbours 8 O at 2.60–2.89 Å
Dy ×4 at 0.0755 0.2500 0.3886; neighbours 6 O at 2.21–2.35 Å
Dy ×4 at 0.5806 0.2500 0.6111; neighbours 6 O at 2.25–2.33 Å
O ×4 at 0.2866 0.2500 0.3231; neighbours 3 Dy at 2.25–2.30 Å, 2 Eu at 2.71 Å
O ×4 at 0.4893 0.2500 0.7839; neighbours 3 Dy at 2.21–2.25 Å, 2 Eu at 2.71–2.89 Å
O ×4 at 0.3719 0.2500 0.0180; neighbours 3 Dy at 2.32–2.35 Å, 2 Eu at 2.60 Å
O ×4 at 0.0736 0.2500 0.0784; neighbours 3 Dy at 2.25–2.33 Å, 2 Eu at 2.60 Å
Volume 101.0 Å³ per formula unit, formation energy -590 kcal/mol

### Mn6O7F5
Space group P1 (No. 1), 18 atoms in the conventional cell
Cell: a = 5.399 Å, b = 5.505 Å, c = 7.180 Å, α = 72.86 °, β = 72.36 °, γ = 71.46 °
Mn ×1 at 0.2994 0.2950 0.1759; neighbours 3 O at 1.79 Å, 3 F at 1.95–2.09 Å, 1 Mn at 2.81 Å
Mn ×1 at 0.6639 0.6639 0.3245; neighbours 4 O at 1.93–1.97 Å, 2 F at 2.05–2.08 Å
Mn ×1 at 0.3554 0.3590 0.6814; neighbours 4 O at 1.86–2.10 Å, 2 F at 2.03–2.23 Å
Mn ×1 at 0.6902 0.6788 0.8176; neighbours 4 O at 1.86–2.06 Å, 2 F at 2.04–2.23 Å
Mn ×1 at 0.9951 0.0104 0.5089; neighbours 4 O at 1.87–1.95 Å, 2 F at 2.06 Å, 1 Mn at 2.81 Å
Mn ×1 at 0.9975 0.9861 0.0011; neighbours 2 O at 1.90 Å, 4 F at 1.93–2.03 Å
O ×1 at 0.9638 0.3530 0.3315; neighbours 3 Mn at 1.80–1.95 Å
O ×1 at 0.6423 0.0638 0.6614; neighbours 3 Mn at 1.86–2.06 Å
O ×1 at 0.7737 0.7635 0.0353; neighbours 3 Mn at 1.90–1.96 Å
O ×1 at 0.2135 0.2072 0.9866; neighbours 3 Mn at 1.79–2.10 Å
O ×1 at 0.5819 0.5847 0.6134; neighbours 3 Mn at 1.88–1.98 Å
O ×1 at 0.0422 0.6580 0.6703; neighbours 3 Mn at 1.86–1.95 Å
O ×1 at 0.3573 0.9744 0.3376; neighbours 3 Mn at 1.79–1.97 Å
F ×1 at 0.1118 0.1294 0.7096; neighbours 3 Mn at 1.98–2.07 Å
F ×1 at 0.4097 0.4339 0.3502; neighbours 3 Mn at 1.95–2.23 Å
F ×1 at 0.9196 0.8893 0.2899; neighbours 3 Mn at 1.93–2.06 Å
F ×1 at 0.6674 0.2835 0.0137; neighbours 3 Mn at 1.97–2.23 Å
F ×1 at 0.3153 0.6662 0.9913; neighbours 3 Mn at 2.03–2.09 Å
Volume 188.1 Å³ per formula unit, formation energy -920 kcal/mol